## Median bond lengths in relaxed crystals (calculated)

- Ni–Br: neighbours 6, average length, median 2.54 Å, average length, middle 80% 2.54–2.55 Å, crystals 4, example CsNiBr3
- Pd–Br: neighbours 6, average length, median 2.46 Å, average length, middle 80% 2.44–2.60 Å, crystals 6, example PdN2Br6
- Pt–Br: neighbours 6, average length, median 2.48 Å, average length, middle 80% 2.46–3.18 Å, crystals 4, example Cs2PtBr6